Crystal structures (computed, from a machine-learned potential, ±0.05 eV per atom)

### MgCo2CrO6
Space group Cm (No. 8), 20 atoms in the conventional cell
Cell: a = 10.993 Å, b = 2.882 Å, c = 6.475 Å, β = 104.37 °
Mg ×2 at 0.8246 0.0000 0.1687; neighbours 6 O at 2.04–2.15 Å
Cr ×2 at 0.6297 0.0000 0.3600; neighbours 6 O at 1.80–2.05 Å
Co ×2 at 0.5120 0.5000 0.9589; neighbours 6 O at 1.81–2.27 Å
Co ×2 at 0.8188 0.5000 0.6718; neighbours 6 O at 1.90–1.93 Å
O ×2 at 0.6336 0.0000 0.0638; neighbours 1 Cr at 1.93 Å, 2 Co at 1.97 Å, 1 Mg at 2.04 Å
O ×2 at 0.7636 0.5000 0.3683; neighbours 1 Co at 1.91 Å, 2 Cr at 2.05 Å, 2 Mg at 2.15 Å
O ×2 at 0.9326 0.0000 0.6779; neighbours 3 Co at 1.81–1.90 Å
O ×2 at 0.5163 0.5000 0.3110; neighbours 2 Cr at 1.88 Å, 1 Mg at 2.08 Å, 1 Co at 2.27 Å
O ×2 at 0.7029 0.0000 0.6416; neighbours 1 Cr at 1.80 Å, 2 Co at 1.90 Å
O ×2 at 0.8740 0.5000 0.9784; neighbours 3 Co at 1.93–2.12 Å, 2 Mg at 2.05 Å
Volume 99.4 Å³ per formula unit, formation energy -17.26 eV per formula unit

### MgCoCrS4
Space group Imma (No. 74), 28 atoms in the conventional cell
Cell: a = 7.014 Å, b = 7.025 Å, c = 9.949 Å
Mg ×4 at 0.0000 0.2500 0.6243; neighbours 4 S at 2.38–2.42 Å
Cr ×4 at 0.5000 0.0000 0.5000; neighbours 6 S at 2.39–2.40 Å
Co ×4 at 0.2500 0.2500 0.2500; neighbours 6 S at 2.30 Å
S ×8 at 0.7286 0.2500 0.4802; neighbours 1 Co at 2.30 Å, 1 Mg at 2.38 Å, 2 Cr at 2.39 Å
S ×8 at 0.5000 0.5366 0.7401; neighbours 2 Co at 2.31 Å, 1 Cr at 2.40 Å, 1 Mg at 2.42 Å
Volume 122.6 Å³ per formula unit, formation energy -6.67 eV per formula unit

### Mg2Co3CrS8
Space group R-3m (No. 166), 42 atoms in the conventional cell
Cell: a = 6.949 Å, c = 17.067 Å
Mg ×6 at 0.6667 0.3333 0.2085; neighbours 4 S at 2.39–2.43 Å
Cr ×3 at 0.3333 0.6667 0.1667; neighbours 6 S at 2.38 Å
Co ×9 at 0.6667 0.8333 0.3333; neighbours 6 S at 2.29 Å
S ×18 at 0.0369 0.5185 0.2591; neighbours 2 Co at 2.29 Å, 1 Cr at 2.38 Å, 1 Mg at 2.39 Å
S ×6 at 0.0000 0.0000 0.2674; neighbours 3 Co at 2.30 Å, 1 Mg at 2.43 Å
Volume 237.9 Å³ per formula unit, formation energy -12.09 eV per formula unit

### CrMn2Co
Space group Fm-3m (No. 225), 16 atoms in the conventional cell
Cell: a = 5.817 Å
Mn ×8 at 0.2500 0.2500 0.7500; neighbours 4 Cr at 2.52 Å, 4 Co at 2.52 Å, 6 Mn at 2.91 Å
Cr ×4 at 0.5000 0.5000 0.5000; neighbours 8 Mn at 2.52 Å, 6 Co at 2.91 Å
Co ×4 at 0.0000 0.0000 0.0000; neighbours 8 Mn at 2.52 Å, 6 Cr at 2.91 Å
Volume 49.2 Å³ per formula unit, formation energy -0.27 eV per formula unit

### Co3Mn3Cr2O16
Space group Cm (No. 8), 48 atoms in the conventional cell
Cell: a = 9.679 Å, b = 5.603 Å, c = 8.580 Å, β = 90.79 °
Mn ×2 at 0.6693 0.5000 0.7835; neighbours 6 O at 1.86–1.95 Å
Mn ×4 at 0.0854 0.7472 0.2857; neighbours 6 O at 1.86–1.95 Å, 1 Mn at 2.77 Å
Cr ×2 at 0.8388 0.5000 0.5058; neighbours 6 O at 1.79–1.97 Å
Cr ×2 at 0.1696 0.5000 0.0010; neighbours 6 O at 1.77–2.01 Å
Co ×4 at 0.9150 0.7473 0.7917; neighbours 6 O at 1.86–1.90 Å
Co ×2 at 0.3318 0.5000 0.2920; neighbours 6 O at 1.87–1.90 Å
O ×4 at 0.9142 0.7442 0.4022; neighbours 1 Cr at 1.79 Å, 1 Co at 1.89 Å, 1 Mn at 1.95 Å
O ×2 at 0.9769 0.5000 0.6660; neighbours 2 Co at 1.86 Å, 1 Cr at 1.90 Å
O ×2 at 0.8328 0.5000 0.9021; neighbours 2 Co at 1.86 Å, 1 Mn at 1.87 Å
O ×2 at 0.4972 0.5000 0.6830; neighbours 1 Mn at 1.87 Å, 2 Co at 1.88 Å
O ×2 at 0.4989 0.5000 0.1792; neighbours 2 Mn at 1.88 Å, 1 Co at 1.90 Å
O ×4 at 0.7601 0.7211 0.6599; neighbours 1 Mn at 1.86 Å, 1 Co at 1.87 Å, 1 Cr at 1.97 Å
O ×2 at 0.3285 0.5000 0.9006; neighbours 1 Cr at 1.77 Å, 2 Co at 1.90 Å
O ×2 at 0.6691 0.5000 0.4037; neighbours 1 Cr at 1.85 Å, 2 Mn at 1.91 Å
O ×4 at 0.2407 0.7181 0.1612; neighbours 1 Mn at 1.86 Å, 1 Co at 1.87 Å, 1 Cr at 1.96 Å
O ×2 at 0.1658 0.5000 0.4027; neighbours 2 Mn at 1.87 Å, 1 Co at 1.88 Å
O ×4 at 0.0860 0.7418 0.9025; neighbours 1 Cr at 1.78 Å, 1 Co at 1.90 Å, 1 Mn at 1.95 Å
O ×2 at 0.0181 0.5000 0.1582; neighbours 2 Mn at 1.88 Å, 1 Cr at 2.01 Å
Volume 232.6 Å³ per formula unit, formation energy -36.10 eV per formula unit

### CoMnCrO4
Space group Imma (No. 74), 28 atoms in the conventional cell
Cell: a = 5.835 Å, b = 5.889 Å, c = 8.264 Å
Mn ×4 at 0.0000 0.2500 0.3753; neighbours 4 O at 1.99–2.02 Å
Cr ×4 at 0.5000 0.5000 0.5000; neighbours 6 O at 1.97 Å
Co ×4 at 0.2500 0.2500 0.7500; neighbours 6 O at 1.93 Å
O ×8 at 0.2759 0.7500 0.4824; neighbours 1 Co at 1.93 Å, 2 Cr at 1.97 Å, 1 Mn at 1.99 Å
O ×8 at 0.0000 0.4654 0.7612; neighbours 2 Co at 1.94 Å, 1 Cr at 1.98 Å, 1 Mn at 2.02 Å
Volume 71.0 Å³ per formula unit, formation energy -13.66 eV per formula unit

### CoMnCr4S8
Space group F-43m (No. 216), 56 atoms in the conventional cell
Cell: a = 9.997 Å
Mn ×4 at 0.7500 0.2500 0.2500; neighbours 4 S at 2.37 Å
Cr ×16 at 0.3745 0.1255 0.1255; neighbours 6 S at 2.39–2.41 Å
Co ×4 at 0.5000 0.0000 0.5000; neighbours 4 S at 2.31 Å
S ×16 at 0.6336 0.8664 0.3664; neighbours 1 Co at 2.31 Å, 3 Cr at 2.41 Å
S ×16 at 0.6131 0.3869 0.3869; neighbours 1 Mn at 2.37 Å, 3 Cr at 2.39 Å
Volume 249.8 Å³ per formula unit, formation energy -12.88 eV per formula unit

### Co2CrN3
Space group Cmc2_1 (No. 36), 24 atoms in the conventional cell
Cell: a = 8.914 Å, b = 5.195 Å, c = 5.142 Å
Cr ×4 at 0.0000 0.6661 0.0484; neighbours 4 N at 1.81–1.86 Å
Co ×8 at 0.1598 0.8292 0.5142; neighbours 4 N at 1.88–1.89 Å
N ×8 at 0.1688 0.8348 0.1465; neighbours 1 Cr at 1.81 Å, 3 Co at 1.88–1.89 Å
N ×4 at 0.0000 0.6625 0.6859; neighbours 2 Cr at 1.85–1.86 Å, 2 Co at 1.89 Å
Volume 59.5 Å³ per formula unit, formation energy 0.34 eV per formula unit

---

Crystal structure (±5 kJ/mol per atom)

### Co2CrN3
Space group P2_1/c (No. 14), 24 atoms in the conventional cell
Cell: a = 5.489 Å, b = 8.589 Å, c = 5.306 Å, β = 118.33 °
Cr ×4; neighbours 5 N at 1.73–2.61 Å, 4 Co at 2.45–2.57 Å
Co ×4; neighbours 5 N at 1.91–2.12 Å, 1 Cr at 2.57 Å
Co ×4; neighbours 5 N at 1.87–2.05 Å, 3 Cr at 2.45–2.50 Å
N ×4; neighbours 4 Co at 1.93–2.05 Å, 2 Cr at 1.93–2.61 Å
N ×4; neighbours 1 Cr at 1.73 Å, 3 Co at 1.87–1.94 Å
N ×4; neighbours 2 Cr at 1.85–1.91 Å, 3 Co at 1.93–2.12 Å
Volume 55.0 Å³ per formula unit, formation energy 72 kJ/mol